# Crystal structures (calculated, ±0.03 eV/atom)

CaSc4Fe4O12
Space group P1 (No. 1), 21 atoms in the conventional cell
Cell: a = 5.282 Å, b = 5.549 Å, c = 8.706 Å, α = 82.21 °, β = 79.67 °, γ = 77.80 °
Ca ×1; neighbours 6 O at 2.18–2.43 Å
Sc ×1; neighbours 6 O at 2.05–2.19 Å
Sc ×1; neighbours 6 O at 2.09–2.38 Å
Sc ×1; neighbours 5 O at 2.00–2.16 Å
Sc ×1; neighbours 7 O at 2.11–2.41 Å
Fe ×1; neighbours 4 O at 1.91–2.16 Å
Fe ×1; neighbours 5 O at 1.95–2.22 Å
Fe ×1; neighbours 5 O at 1.98–2.04 Å
Fe ×1; neighbours 6 O at 2.00–2.15 Å
O ×1; neighbours 2 Sc at 2.00–2.14 Å, 2 Fe at 2.11–2.16 Å, 1 Ca at 2.42 Å
O ×1; neighbours 2 Fe at 2.00–2.22 Å, 3 Sc at 2.09–2.41 Å
O ×1; neighbours 1 Fe at 1.98 Å, 2 Sc at 2.05–2.11 Å, 1 Ca at 2.18 Å
O ×1; neighbours 2 Fe at 1.95–2.15 Å, 2 Sc at 2.16–2.20 Å
O ×1; neighbours 2 Fe at 1.93–1.98 Å, 1 Sc at 2.09 Å, 1 Ca at 2.43 Å
O ×1; neighbours 2 Fe at 2.01–2.06 Å, 1 Sc at 2.16 Å, 1 Ca at 2.28 Å
O ×1; neighbours 2 Fe at 2.00–2.02 Å, 2 Sc at 2.18–2.38 Å
O ×1; neighbours 1 Fe at 1.91 Å, 2 Sc at 2.04–2.15 Å, 1 Ca at 2.24 Å
O ×1; neighbours 2 Fe at 2.01–2.19 Å, 2 Sc at 2.04–2.11 Å
O ×1; neighbours 1 Fe at 1.98 Å, 2 Sc at 2.08–2.25 Å, 1 Ca at 2.38 Å
O ×1; neighbours 1 Fe at 2.04 Å, 3 Sc at 2.11–2.16 Å
O ×1; neighbours 2 Fe at 1.99–2.04 Å, 2 Sc at 2.09 Å
Volume 244.1 Å³ per formula unit, formation energy -2.714 eV/atom

Ga8Sb7Te8Cl29
Space group P2_1/c (No. 14), 208 atoms in the conventional cell
Cell: a = 18.067 Å, b = 10.473 Å, c = 36.682 Å, β = 115.32 °
Ga ×4; neighbours 4 Cl at 2.15–2.20 Å
Ga ×4; neighbours 4 Cl at 2.14–2.19 Å
Ga ×4; neighbours 4 Cl at 2.12–2.28 Å
Ga ×4; neighbours 4 Cl at 2.13–2.34 Å
Ga ×4; neighbours 4 Cl at 2.14–2.31 Å
Ga ×4; neighbours 4 Cl at 2.15–2.31 Å
Ga ×4; neighbours 4 Cl at 2.12–2.31 Å
Ga ×4; neighbours 4 Cl at 2.11–2.37 Å
Sb ×4; neighbours 6 Te at 2.91–3.23 Å
Sb ×4; neighbours 3 Te at 2.80–2.90 Å
Sb ×4; neighbours 3 Te at 2.86–2.90 Å
Sb ×4; neighbours 3 Te at 2.79–2.90 Å
Sb ×4; neighbours 3 Te at 2.80–2.89 Å
Sb ×4; neighbours 3 Te at 2.85–2.87 Å
Sb ×4; neighbours 3 Te at 2.79–2.89 Å
Te ×4; neighbours 3 Sb at 2.90 Å
Te ×4; neighbours 3 Sb at 2.85–2.90 Å
Te ×4; neighbours 3 Sb at 2.80–3.12 Å
Te ×4; neighbours 3 Sb at 2.79–3.15 Å
Te ×4; neighbours 3 Sb at 2.86–2.96 Å
Te ×4; neighbours 3 Sb at 2.87 Å
Te ×4; neighbours 3 Sb at 2.79–3.23 Å
Te ×4; neighbours 3 Sb at 2.85–2.95 Å
Cl ×4; neighbours 1 Ga at 2.15 Å
Cl ×4; neighbours 1 Ga at 2.20 Å
Cl ×4; neighbours 1 Ga at 2.20 Å
Cl ×4; neighbours 1 Ga at 2.20 Å
Cl ×4; neighbours 1 Ga at 2.19 Å
Cl ×4; neighbours 1 Ga at 2.14 Å
Cl ×4; neighbours 1 Ga at 2.19 Å
Cl ×4; neighbours 1 Ga at 2.18 Å
Cl ×4; neighbours 2 Ga at 2.28–2.34 Å
Cl ×4; neighbours 1 Ga at 2.17 Å
Cl ×4; neighbours 1 Ga at 2.17 Å
Cl ×4; neighbours 1 Ga at 2.12 Å
Cl ×4; neighbours 1 Ga at 2.16 Å
Cl ×4; neighbours 1 Ga at 2.13 Å
Cl ×4; neighbours 1 Ga at 2.14 Å
Cl ×4; neighbours 2 Ga at 2.31 Å
Cl ×4; neighbours 1 Ga at 2.16 Å
Cl ×4; neighbours 1 Ga at 2.15 Å
Cl ×4; neighbours 1 Ga at 2.14 Å
Cl ×4; neighbours 1 Ga at 2.15 Å
Cl ×4; neighbours 1 Ga at 2.15 Å
Cl ×4; neighbours 1 Ga at 2.15 Å
Cl ×4; neighbours 2 Ga at 2.31–2.37 Å
Cl ×4; neighbours 1 Ga at 2.16 Å
Cl ×4; neighbours 1 Ga at 2.16 Å
Cl ×4; neighbours 1 Ga at 2.12 Å
Cl ×4; neighbours 1 Ga at 2.19 Å
Cl ×4; neighbours 1 Ga at 2.13 Å
Cl ×4; neighbours 1 Ga at 2.11 Å
Volume 1568.6 Å³ per formula unit, formation energy -1.006 eV/atom

K3NaMo2O8
Space group C2/c (No. 15), 56 atoms in the conventional cell
Cell: a = 10.307 Å, b = 5.988 Å, c = 15.127 Å, β = 90.69 °
K ×8; neighbours 9 O at 2.56–3.15 Å
K ×4; neighbours 10 O at 2.69–3.42 Å
Na ×4; neighbours 6 O at 2.36–2.43 Å
Mo ×8; neighbours 4 O at 1.76 Å
O ×8; neighbours 1 Mo at 1.76 Å, 3 K at 2.56–3.42 Å
O ×8; neighbours 1 Mo at 1.77 Å, 1 Na at 2.37 Å, 4 K at 2.84–3.15 Å
O ×8; neighbours 1 Mo at 1.77 Å, 1 Na at 2.43 Å, 3 K at 2.69–3.11 Å
O ×8; neighbours 1 Mo at 1.77 Å, 1 Na at 2.36 Å, 4 K at 2.85–3.07 Å
Volume 233.4 Å³ per formula unit, formation energy -2.217 eV/atom

---

# Crystal structure (±0.7 kcal/mol per atom)

### SO5
Space group P2_1 (No. 4), 24 atoms in the conventional cell
Cell: a = 6.218 Å, b = 6.933 Å, c = 7.797 Å, β = 92.79 °
S ×2 at 0.6220 0.7460 0.9080; neighbours 4 O at 1.47–1.49 Å
S ×2 at 0.8517 0.7539 0.4242; neighbours 4 O at 1.46–1.50 Å
O ×2 at 0.4512 0.7666 0.7724; neighbours 1 S at 1.47 Å
O ×2 at 0.9574 0.7281 0.2628; neighbours 1 S at 1.46 Å
O ×2 at 0.2659 0.7418 0.4014
O ×2 at 0.2133 0.7549 0.9572
O ×2 at 0.7050 0.9213 0.4251; neighbours 1 S at 1.48 Å
O ×2 at 0.7647 0.5799 0.8808; neighbours 1 S at 1.48 Å
O ×2 at 0.5174 0.7335 0.0751; neighbours 1 S at 1.49 Å
O ×2 at 0.0226 0.7697 0.5654; neighbours 1 S at 1.50 Å
O ×2 at 0.6959 0.6009 0.4607; neighbours 1 S at 1.47 Å
O ×2 at 0.7817 0.9032 0.9056; neighbours 1 S at 1.48 Å
Volume 83.9 Å³ per formula unit, formation energy -7 kcal/mol